Relaxed crystal structures (computed, from a machine-learned potential, ±1.2 kcal/mol per atom)

Mg6NbB
Space group P1 (No. 1), 16 atoms in the conventional cell
Cell: a = 3.260 Å, b = 9.798 Å, c = 10.414 Å, α = 75.03 °, β = 89.84 °, γ = 89.85 °
Mg ×1 at 0.9989 0.5122 0.9219; neighbours 2 B at 2.47 Å, 10 Mg at 2.84–3.40 Å, 1 Nb at 3.07 Å
Mg ×1 at 0.0012 0.2819 0.8026; neighbours 2 B at 2.47 Å, 10 Mg at 2.84–3.37 Å, 1 Nb at 2.89 Å
Mg ×1 at 0.0024 0.4590 0.2320; neighbours 12 Mg at 2.98–3.48 Å
Mg ×1 at 0.4991 0.7162 0.0635; neighbours 9 Mg at 2.86–3.31 Å, 2 Nb at 3.22 Å
Mg ×1 at 0.4985 0.2173 0.0952; neighbours 1 B at 2.68 Å, 11 Mg at 3.08–3.48 Å, 2 Nb at 3.11 Å
Mg ×1 at 0.5002 0.6782 0.3576; neighbours 8 Mg at 2.92–3.26 Å, 4 Nb at 3.13–3.17 Å
Mg ×1 at 0.9956 0.1488 0.3553; neighbours 2 B at 2.45 Å, 9 Mg at 2.78–3.34 Å, 1 Nb at 3.06 Å
Mg ×1 at 0.9966 0.8608 0.4771; neighbours 2 B at 2.53 Å, 8 Mg at 2.78–3.26 Å, 2 Nb at 2.95 Å
Mg ×1 at 0.0060 0.0526 0.6625; neighbours 11 Mg at 2.98–3.33 Å
Mg ×1 at 0.5023 0.3483 0.5171; neighbours 2 Nb at 3.03 Å, 11 Mg at 3.23–3.34 Å
Mg ×1 at 0.4990 0.7567 0.7384; neighbours 1 B at 2.70 Å, 2 Nb at 3.03 Å, 10 Mg at 3.10–3.46 Å
Mg ×1 at 0.5028 0.0077 0.9193; neighbours 9 Mg at 2.86–3.46 Å, 2 Nb at 3.12 Å
Nb ×1 at 0.0007 0.5586 0.6192; neighbours 2 B at 2.17 Å, 9 Mg at 2.89–3.13 Å, 2 Nb at 3.26 Å
Nb ×1 at 0.9989 0.9381 0.1839; neighbours 2 B at 2.15 Å, 10 Mg at 2.95–3.22 Å, 2 Nb at 3.26 Å
B ×1 at 0.5002 0.4777 0.7544; neighbours 2 Nb at 2.17 Å, 5 Mg at 2.47–2.70 Å
B ×1 at 0.4976 0.9859 0.3001; neighbours 2 Nb at 2.15 Å, 5 Mg at 2.45–2.68 Å
Volume 160.7 Å³ per formula unit, formation energy 27 kcal/mol

---

MgNb2B2O8
Space group C2/m (No. 12), 26 atoms in the conventional cell
Cell: a = 8.996 Å, b = 6.452 Å, c = 5.428 Å, β = 124.57 °
Mg ×2 at 0.0000 0.5000 0.5000; neighbours 6 O at 1.90–2.10 Å
Nb ×4 at 0.2821 0.5000 0.1655; neighbours 7 O at 1.97–2.17 Å
B ×4 at 0.2809 0.5000 0.6483; neighbours 4 O at 1.41–1.51 Å
O ×4 at 0.1293 0.5000 0.3196; neighbours 1 B at 1.51 Å, 1 Mg at 1.90 Å, 1 Nb at 1.97 Å
O ×8 at 0.2630 0.8318 0.2082; neighbours 1 B at 1.51 Å, 1 Mg at 2.10 Å, 2 Nb at 2.13–2.17 Å
O ×4 at 0.0621 0.0000 0.3496; neighbours 1 B at 1.41 Å, 2 Nb at 2.12–2.17 Å
Volume 129.7 Å³ per formula unit, formation energy -749 kcal/mol

---

MgNb2B2O8
Space group C2 (No. 5), 26 atoms in the conventional cell
Cell: a = 8.449 Å, b = 6.584 Å, c = 5.424 Å, β = 127.72 °
Mg ×2 at 0.5000 0.2169 0.0000; neighbours 6 O at 1.92–2.05 Å
Nb ×4 at 0.2407 0.5148 0.6195; neighbours 8 O at 2.09–2.29 Å
B ×4 at 0.2700 0.4923 0.1484; neighbours 4 O at 1.42–1.57 Å
O ×4 at 0.0821 0.5260 0.7994; neighbours 1 B at 1.57 Å, 1 Mg at 2.04 Å, 2 Nb at 2.09–2.24 Å
O ×4 at 0.2530 0.8341 0.6943; neighbours 1 B at 1.43 Å, 2 Nb at 2.10–2.13 Å
O ×4 at 0.2793 0.6734 0.3256; neighbours 1 B at 1.50 Å, 1 Mg at 1.92 Å, 2 Nb at 2.09–2.29 Å
O ×4 at 0.0760 0.9762 0.8853; neighbours 1 B at 1.42 Å, 1 Mg at 2.05 Å, 2 Nb at 2.14–2.27 Å
Volume 119.3 Å³ per formula unit, formation energy -778 kcal/mol

---

MgNdB5O10
Space group P2_1/c (No. 14), 68 atoms in the conventional cell
Cell: a = 8.659 Å, b = 7.568 Å, c = 12.445 Å, β = 131.16 °
Nd ×4 at 0.5513 0.1873 0.7352; neighbours 10 O at 2.33–2.92 Å
Mg ×4 at 0.9814 0.9109 0.8759; neighbours 6 O at 2.05–2.29 Å
B ×4 at 0.5940 0.8283 0.6096; neighbours 4 O at 1.46–1.48 Å
B ×4 at 0.8522 0.5812 0.7662; neighbours 4 O at 1.46–1.48 Å
B ×4 at 0.0162 0.8123 0.5858; neighbours 3 O at 1.36 Å
B ×4 at 0.7713 0.4675 0.0522; neighbours 4 O at 1.44–1.50 Å
B ×4 at 0.6568 0.5950 0.5046; neighbours 3 O at 1.34–1.38 Å
O ×4 at 0.1793 0.9176 0.6883; neighbours 2 B at 1.37–1.46 Å, 1 Nd at 2.54 Å
O ×4 at 0.8201 0.8714 0.5090; neighbours 2 B at 1.36–1.50 Å, 1 Nd at 2.63 Å
O ×4 at 0.5854 0.3951 0.9134; neighbours 2 B at 1.47–1.49 Å, 2 Nd at 2.57–2.61 Å
O ×4 at 0.7107 0.7188 0.7398; neighbours 2 B at 1.47 Å, 1 Mg at 2.29 Å, 1 Nd at 2.50 Å
O ×4 at 0.0684 0.6499 0.5711; neighbours 1 B at 1.36 Å, 2 Mg at 2.07 Å, 1 Nd at 2.51 Å
O ×4 at 0.5277 0.7775 0.9879; neighbours 2 B at 1.38–1.46 Å, 1 Nd at 2.48 Å
O ×4 at 0.0576 0.6536 0.8734; neighbours 2 B at 1.44 Å, 1 Mg at 2.06 Å
O ×4 at 0.8209 0.5356 0.6371; neighbours 2 B at 1.36–1.48 Å, 1 Mg at 2.05 Å
O ×4 at 0.6195 0.9595 0.8867; neighbours 1 B at 1.34 Å, 2 Nd at 2.33–2.40 Å
O ×4 at 0.7323 0.9765 0.6464; neighbours 2 B at 1.48 Å, 1 Mg at 2.22 Å, 1 Nd at 2.92 Å
Volume 153.5 Å³ per formula unit, formation energy -1191 kcal/mol

---

MgNi3B
Space group Pm-3m (No. 221), 5 atoms in the conventional cell
Cell: a = 3.852 Å
Mg ×1 at 0.0000 0.0000 0.0000; neighbours 12 Ni at 2.72 Å
Ni ×3 at 0.0000 0.5000 0.5000; neighbours 2 B at 1.93 Å, 8 Ni at 2.72 Å, 4 Mg at 2.72 Å
B ×1 at 0.5000 0.5000 0.5000; neighbours 6 Ni at 1.93 Å
Volume 57.2 Å³ per formula unit, formation energy -29 kcal/mol
Same arrangement of atoms: CuNi3N, Co3ZnC, Ba3SnO, Nd3AlC

---

Mg6NiB
Space group Amm2 (No. 38), 16 atoms in the conventional cell
Cell: a = 3.184 Å, b = 9.225 Å, c = 10.252 Å
Mg ×4 at 0.0000 0.1657 0.1215; neighbours 2 B at 2.51 Å, 1 Ni at 2.76 Å, 10 Mg at 3.06–3.49 Å
Mg ×2 at 0.0000 0.5000 0.3410; neighbours 10 Mg at 3.00–3.26 Å
Mg ×4 at 0.5000 0.2730 0.8742; neighbours 1 B at 2.52 Å, 2 Ni at 2.65 Å, 9 Mg at 3.00–3.18 Å
Mg ×2 at 0.5000 0.5000 0.0840; neighbours 2 Ni at 2.91 Å, 10 Mg at 3.00–3.49 Å
Ni ×2 at 0.0000 0.5000 0.8462; neighbours 2 B at 1.94 Å, 8 Mg at 2.65–2.91 Å
B ×2 at 0.5000 0.5000 0.7376; neighbours 2 Ni at 1.94 Å, 6 Mg at 2.51 Å
Volume 150.6 Å³ per formula unit, formation energy 9 kcal/mol